## Reaction energies between solids at 0 K (calculated)

3 SrO + Y2Se3 = 3 SrSe + Y2O3   -4.80 ± 0.3 eV
3 SrI2 + 2 LuCl3 = 3 SrCl2 + 2 LuI3   -0.19 ± 0.12 eV
4 AgF + ZrS2 = 2 Ag2S + ZrF4   -6.82 ± 0.3 eV
2 BeSe + HfS2 = 2 BeS + HfSe2   -0.40 ± 0.2 eV
MgBr2 + CaI2 = MgI2 + CaBr2   0.10 ± 0.04 eV
3 ZnI2 + Al2S3 = 3 ZnS + 2 AlI3   0.81 ± 0.3 eV
3 Li2Se + Nd2O3 = 3 Li2O + Nd2Se3   2.09 ± 0.4 eV
2 CdO + ZrF4 = 2 CdF2 + ZrO2   -0.81 ± 0.15 eV
BeTe + CdS = BeS + CdTe   -1.01 ± 0.12 eV
3 BaSe + 2 GdCl3 = 3 BaCl2 + Gd2Se3   -2.30 ± 0.4 eV

3 SrO + Gd2Te3 ⟶ 3 SrTe + Gd2O3   -439 ± 30 kJ/mol
2 CaF2 + HfBr4 ⟶ 2 CaBr2 + HfF4   -111 ± 8 kJ/mol
NaCl + KBr ⟶ NaBr + KCl   8 ± 3 kJ/mol
6 AgF + Mg3N2 ⟶ 2 Ag3N + 3 MgF2   -1083 ± 60 kJ/mol
3 Cs2S + 2 AlF3 ⟶ 6 CsF + Al2S3   143 ± 40 kJ/mol
Nd2Te3 + 2 GdBr3 ⟶ 2 NdBr3 + Gd2Te3   -21 ± 40 kJ/mol

SrO + ZnO → SrZnO2   -0.01 ± 0.07 eV
BaO + 2 CO2 → BaC2O5   -0.09 ± 0.13 eV
2 BaF2 + 3 NiF2 → Ba2Ni3F10   -0.30 ± 0.11 eV

6 SrO + Ta2O5 = Sr6Ta2O11   -68 ± 7 kcal/mol
P2O5 + 2 MgO = Mg2P2O7   -89 ± 4 kcal/mol
2 Ga2O3 + 3 CaO = Ca3Ga4O9   -21 ± 6 kcal/mol
2 CsF + HgF2 = Cs2HgF4   -14 ± 1.2 kcal/mol